## Relaxed crystal structures (calculated, from a machine-learned potential, ±0.04 eV/atom)

UNSO9
Space group P2_1/c (No. 14), 48 atoms in the conventional cell
Cell: a = 5.701 Å, b = 17.021 Å, c = 8.304 Å, β = 110.52 °
U ×4 at 0.9287 0.9280 0.6424; neighbours 6 O at 1.76–2.67 Å, 1 N at 2.73 Å
S ×4 at 0.5254 0.8592 0.9768; neighbours 3 O at 1.43–1.48 Å, 1 N at 1.68 Å
N ×4 at 0.6763 0.8636 0.8356; neighbours 1 S at 1.68 Å, 1 U at 2.73 Å
O ×4 at 0.9615 0.8499 0.5131; neighbours 1 U at 1.76 Å
O ×4 at 0.8761 0.0074 0.7623; neighbours 1 U at 1.76 Å
O ×4 at 0.2436 0.9942 0.5951; neighbours 2 U at 2.27–2.29 Å
O ×4 at 0.2623 0.8716 0.8652; neighbours 1 S at 1.48 Å, 1 U at 2.34 Å
O ×4 at 0.5705 0.7811 0.0438; neighbours 1 S at 1.43 Å
O ×4 at 0.6274 0.9229 0.0917; neighbours 1 S at 1.43 Å
O ×4 at 0.4257 0.8477 0.3375; neighbours 2 O at 1.24–1.29 Å
O ×4 at 0.4548 0.8840 0.4792; neighbours 1 O at 1.29 Å, 1 U at 2.67 Å
O ×4 at 0.2095 0.6735 0.7533; neighbours 1 O at 1.24 Å
Volume 188.7 Å³ per formula unit, formation energy −0.858 eV/atom

VNS2O9
Space group P2_12_12_1 (No. 19), 52 atoms in the conventional cell
Cell: a = 4.963 Å, b = 8.567 Å, c = 17.530 Å
V ×4 at 0.7446 0.6442 0.7070; neighbours 6 O at 1.56–2.24 Å
S ×4 at 0.2376 0.6171 0.5874; neighbours 4 O at 1.46 Å
S ×4 at 0.2501 0.7441 0.8065; neighbours 4 O at 1.41–1.54 Å
N ×4 at 0.7095 0.6369 0.9573
O ×4 at 0.2701 0.7802 0.5646; neighbours 1 S at 1.46 Å
O ×4 at 0.4358 0.5674 0.6453; neighbours 1 S at 1.48 Å, 1 V at 1.99 Å
O ×4 at 0.2864 0.5418 0.5132; neighbours 1 S at 1.47 Å
O ×4 at 0.9691 0.5780 0.6165; neighbours 1 S at 1.47 Å, 1 V at 2.02 Å
O ×4 at 0.0409 0.6368 0.7677; neighbours 1 S at 1.54 Å, 1 V at 1.82 Å
O ×4 at 0.7489 0.3898 0.7354; neighbours 1 S at 1.45 Å, 1 V at 2.24 Å
O ×4 at 0.1992 0.7492 0.8854; neighbours 1 S at 1.41 Å
O ×4 at 0.5070 0.6550 0.7902; neighbours 1 S at 1.51 Å, 1 V at 1.88 Å
O ×4 at 0.7379 0.8198 0.6829; neighbours 1 V at 1.56 Å
Volume 186.3 Å³ per formula unit, formation energy −0.984 eV/atom

WN2S2O2
Space group P-1 (No. 2), 14 atoms in the conventional cell
Cell: a = 6.083 Å, b = 6.100 Å, c = 7.295 Å, α = 67.38 °, β = 84.67 °, γ = 65.60 °
W ×2 at 0.7774 0.6423 0.3627; neighbours 3 O at 1.70–1.94 Å, 1 N at 2.03 Å, 3 S at 2.58–2.77 Å
S ×2 at 0.7125 0.5955 0.0370; neighbours 1 N at 1.64 Å, 1 W at 2.58 Å
S ×2 at 0.3020 0.8061 0.4443; neighbours 1 N at 1.79 Å, 2 W at 2.73–2.77 Å
N ×2 at 0.5091 0.6968 0.1831; neighbours 1 N at 1.25 Å, 1 S at 1.64 Å, 1 W at 2.03 Å
N ×2 at 0.2881 0.7908 0.2057; neighbours 1 N at 1.25 Å, 1 S at 1.79 Å
O ×2 at 0.7367 0.9588 0.2500; neighbours 1 W at 1.70 Å
O ×2 at 0.8798 0.5669 0.6291; neighbours 2 W at 1.92–1.94 Å
Volume 113.4 Å³ per formula unit, formation energy −0.295 eV/atom

SbNO
Space group C2/m (No. 12), 12 atoms in the conventional cell
Cell: a = 17.851 Å, b = 4.174 Å, c = 3.205 Å, β = 91.10 °
Sb ×4 at 0.1767 0.0000 0.9935; neighbours 3 O at 2.01–2.17 Å
N ×4 at 0.0304 0.5000 0.4731; neighbours 1 N at 1.10 Å
O ×4 at 0.2890 0.0000 0.0033; neighbours 3 Sb at 2.01–2.17 Å
Volume 59.7 Å³ per formula unit, formation energy −0.612 eV/atom